## Crystal structures (computed, from a machine-learned potential, ±1.2 kcal/mol per atom)

AlAsO4
Space group I-4 (No. 82), 12 atoms in the conventional cell
Cell: a = 5.066 Å, c = 7.514 Å
Al ×2 at 0.0000 0.0000 0.0000; neighbours 4 O at 1.74 Å
As ×2 at 0.5000 0.0000 0.7500; neighbours 4 O at 1.66 Å
O ×8 at 0.6270 0.2408 0.6260; neighbours 1 As at 1.66 Å, 1 Al at 1.74 Å
Volume 96.4 Å³ per formula unit, formation energy -321 kcal/mol

Sr5HAs5O18
Space group P2_1/c (No. 14), 116 atoms in the conventional cell
Cell: a = 7.114 Å, b = 7.116 Å, c = 32.907 Å, β = 98.75 °
Sr ×4 at 0.8319 0.3468 0.7459; neighbours 8 O at 2.48–3.10 Å
Sr ×4 at 0.3321 0.0966 0.9435; neighbours 9 O at 2.52–3.22 Å
Sr ×4 at 0.6780 0.6607 0.9451; neighbours 8 O at 2.47–3.24 Å
Sr ×4 at 0.0107 0.6126 0.8549; neighbours 7 O at 2.45–2.72 Å
Sr ×4 at 0.5440 0.2747 0.8440; neighbours 8 O at 2.54–2.79 Å
As ×4 at 0.7944 0.1585 0.9582; neighbours 4 O at 1.66–1.75 Å
As ×4 at 0.8132 0.4051 0.0392; neighbours 4 O at 1.66–1.77 Å
As ×4 at 0.6932 0.8393 0.7665; neighbours 4 O at 1.65–1.79 Å
As ×4 at 0.5078 0.7946 0.8479; neighbours 4 O at 1.66–1.76 Å
As ×4 at 0.0868 0.1708 0.8428; neighbours 4 O at 1.65–1.74 Å
H ×4 at 0.9752 0.0072 0.8935; neighbours 1 O at 1.02 Å
O ×4 at 0.9716 0.0684 0.9372; neighbours 1 As at 1.66 Å, 1 Sr at 2.55 Å
O ×4 at 0.6419 0.2997 0.9291; neighbours 1 As at 1.67 Å, 3 Sr at 2.63–2.79 Å
O ×4 at 0.6721 0.9903 0.9783; neighbours 1 As at 1.67 Å, 3 Sr at 2.59–2.65 Å
O ×4 at 0.9091 0.2948 0.9989; neighbours 2 As at 1.75–1.77 Å, 1 Sr at 3.24 Å
O ×4 at 0.7020 0.5969 0.0197; neighbours 1 As at 1.66 Å, 2 Sr at 2.48–2.52 Å
O ×4 at 0.0109 0.4357 0.0722; neighbours 1 As at 1.66 Å, 2 Sr at 2.45 Å
O ×4 at 0.6664 0.2595 0.0582; neighbours 1 As at 1.66 Å, 2 Sr at 2.50–2.53 Å
O ×4 at 0.6547 0.6190 0.8657; neighbours 1 As at 1.68 Å, 3 Sr at 2.61–2.64 Å
O ×4 at 0.5099 0.9593 0.8839; neighbours 1 As at 1.66 Å, 3 Sr at 2.63–3.05 Å
O ×4 at 0.3019 0.7058 0.8258; neighbours 1 As at 1.66 Å, 2 Sr at 2.50–2.61 Å
O ×4 at 0.6074 0.9266 0.8112; neighbours 2 As at 1.76–1.79 Å, 1 Sr at 2.77 Å
O ×4 at 0.4953 0.8043 0.7337; neighbours 1 As at 1.66 Å, 2 Sr at 2.54 Å
O ×4 at 0.8402 0.0002 0.7535; neighbours 1 As at 1.65 Å, 2 Sr at 2.48–2.57 Å
O ×4 at 0.8242 0.6541 0.7843; neighbours 1 As at 1.67 Å, 3 Sr at 2.51–3.10 Å
O ×4 at 0.8882 0.2937 0.8269; neighbours 1 As at 1.68 Å, 3 Sr at 2.55–2.66 Å
O ×4 at 0.2131 0.1115 0.8067; neighbours 1 As at 1.65 Å, 2 Sr at 2.55–2.74 Å
O ×4 at 0.2265 0.3026 0.8775; neighbours 1 As at 1.68 Å, 3 Sr at 2.63–2.72 Å
O ×4 at 0.0208 0.9685 0.8669; neighbours 1 H at 1.02 Å, 1 As at 1.74 Å, 2 Sr at 2.56–3.22 Å
Volume 411.6 Å³ per formula unit, formation energy -1579 kcal/mol